Crystal structures (calculated, ±0.07 eV per atom)

PuRu3C
Space group Pm-3m (No. 221), 5 atoms in the conventional cell
Cell: a = 4.134 Å
Pu ×1 at 0.0000 0.0000 0.0000; neighbours 12 Ru at 2.92 Å, 6 Pu at 4.13 Å
Ru ×3 at 0.0000 0.5000 0.5000; neighbours 2 C at 2.07 Å, 8 Ru at 2.92 Å, 4 Pu at 2.92 Å
C ×1 at 0.5000 0.5000 0.5000; neighbours 6 Ru at 2.07 Å
Volume 70.6 Å³ per formula unit, formation energy -0.48 eV per formula unit
Same arrangement of atoms: LaRh3C, ErRu3C

Na3MgInP2SO12
Space group Cc (No. 9), 80 atoms in the conventional cell
Cell: a = 15.264 Å, b = 8.920 Å, c = 8.910 Å, β = 125.43 °
Na ×4 at 0.6659 0.9275 0.1073; neighbours 8 O at 2.36–2.93 Å
Na ×4 at 0.8186 0.4356 0.3868; neighbours 7 O at 2.33–2.90 Å
Na ×4 at 0.7414 0.7395 0.4891; neighbours 6 O at 2.29–2.53 Å
Mg ×4 at 0.1037 0.2417 0.6481; neighbours 6 O at 2.04–2.23 Å
In ×4 at 0.9007 0.7492 0.3510; neighbours 6 O at 2.01–2.20 Å
P ×4 at 0.0030 0.5514 0.7520; neighbours 4 O at 1.52–1.55 Å
P ×4 at 0.6552 0.5955 0.0388; neighbours 4 O at 1.51–1.57 Å
S ×4 at 0.3490 0.5947 0.4594; neighbours 4 O at 1.44–1.48 Å
O ×4 at 0.0658 0.4470 0.7103; neighbours 1 P at 1.53 Å, 1 Mg at 2.09 Å, 2 Na at 2.46–2.93 Å
O ×4 at 0.9565 0.1441 0.5298; neighbours 1 S at 1.44 Å, 1 Mg at 2.04 Å
O ×4 at 0.1742 0.1342 0.8944; neighbours 1 P at 1.51 Å, 1 Mg at 2.04 Å, 1 Na at 2.33 Å
O ×4 at 0.9287 0.5414 0.2823; neighbours 1 P at 1.55 Å, 1 In at 2.07 Å, 2 Na at 2.53–2.90 Å
O ×4 at 0.0484 0.8397 0.4871; neighbours 1 P at 1.53 Å, 1 In at 2.01 Å, 1 Na at 2.80 Å
O ×4 at 0.8254 0.8784 0.0965; neighbours 1 S at 1.48 Å, 1 In at 2.18 Å, 1 Na at 2.53 Å
O ×4 at 0.0822 0.3570 0.4235; neighbours 1 P at 1.52 Å, 1 Mg at 2.10 Å, 2 Na at 2.36–2.39 Å
O ×4 at 0.6652 0.5719 0.5767; neighbours 1 P at 1.52 Å, 1 Mg at 2.07 Å, 2 Na at 2.29–2.37 Å
O ×4 at 0.2711 0.3257 0.7864; neighbours 1 S at 1.47 Å, 1 Mg at 2.23 Å, 3 Na at 2.45–2.65 Å
O ×4 at 0.9226 0.6503 0.5857; neighbours 1 P at 1.54 Å, 1 In at 2.11 Å, 2 Na at 2.46–2.50 Å
O ×4 at 0.3328 0.4321 0.4199; neighbours 1 S at 1.48 Å, 1 In at 2.20 Å, 2 Na at 2.45–2.51 Å
O ×4 at 0.7396 0.6773 0.2249; neighbours 1 P at 1.57 Å, 1 In at 2.13 Å, 3 Na at 2.40–2.48 Å
Volume 247.1 Å³ per formula unit, formation energy -48.03 eV per formula unit

---

Crystal structures (±1.2 kcal/mol per atom)

### MgAs
Space group P-6m2 (No. 187), 2 atoms in the conventional cell
Cell: a = 4.056 Å, c = 2.946 Å
Mg ×1 at 0.6667 0.3333 0.5000; neighbours 6 As at 2.77 Å, 2 Mg at 2.95 Å
As ×1 at 0.3333 0.6667 0.0000; neighbours 6 Mg at 2.77 Å
Volume 42.0 Å³ per formula unit, formation energy -22 kcal/mol

### TbTiGe
Space group I4/mmm (No. 139), 12 atoms in the conventional cell
Cell: a = 4.036 Å, c = 15.380 Å
Tb ×4 at 0.5000 0.5000 0.1750; neighbours 5 Ge at 2.97–3.13 Å, 4 Ti at 3.36 Å, 8 Tb at 3.67–4.04 Å
Ti ×4 at 0.0000 0.5000 0.0000; neighbours 4 Ge at 2.75 Å, 4 Ti at 2.85 Å, 4 Tb at 3.36 Å
Ge ×4 at 0.0000 0.0000 0.1216; neighbours 4 Ti at 2.75 Å, 5 Tb at 2.97–3.13 Å
Volume 62.6 Å³ per formula unit, formation energy -51 kcal/mol
Same arrangement of atoms: NdScSi, NdScGe, NdScSb, CeTiGe

### YbCdGe
Space group P-62m (No. 189), 9 atoms in the conventional cell
Cell: a = 7.251 Å, c = 4.398 Å
Yb ×3 at 0.4168 0.4168 0.0000; neighbours 5 Ge at 3.02–3.10 Å, 6 Cd at 3.25–3.43 Å, 6 Yb at 3.77–4.40 Å
Cd ×3 at 0.7470 0.7470 0.5000; neighbours 4 Ge at 2.75–2.86 Å, 2 Cd at 3.18 Å, 6 Yb at 3.25–3.43 Å
Ge ×2 at 0.6667 0.3333 0.5000; neighbours 3 Cd at 2.75 Å, 6 Yb at 3.10 Å
Ge ×1 at 0.0000 0.0000 0.0000; neighbours 6 Cd at 2.86 Å, 3 Yb at 3.02 Å
Volume 66.8 Å³ per formula unit, formation energy -39 kcal/mol
Same arrangement of atoms: WNiP, MgPrGa, LiPrGe, MgHoTl